## Crystal structures (computed, ±0.05 eV per atom)

KMg6Hf
Space group P4/mmm (No. 123), 8 atoms in the conventional cell
Cell: a = 6.640 Å, c = 4.619 Å
K ×1 at 0.5000 0.5000 0.5000
Hf ×1 at 0.0000 0.0000 0.5000
Mg ×2 at 0.0000 0.5000 0.5000
Mg ×4 at 0.2255 0.7745 0.0000
Volume 203.6 Å³ per formula unit, formation energy 1.87 eV per formula unit
Same arrangement of atoms: RbMg6Nb

---

YbTmRh2
Space group Fm-3m (No. 225), 16 atoms in the conventional cell
Cell: a = 6.679 Å
Yb ×4 at 0.0000 0.0000 0.0000
Tm ×4 at 0.5000 0.5000 0.5000
Rh ×8 at 0.7500 0.2500 0.7500
Volume 74.5 Å³ per formula unit, formation energy -3.11 eV per formula unit
Same arrangement of atoms: YbThRh2, HoPt2In, PaTc2Ge, MgYbRh2